Ternary selenides from Ag2Se and selenides of the lanthanides (calculated, ±3 kcal/mol)

| element | reaction | reaction energy per formula unit formed (kcal/mol) |
| --- | --- | --- |
| Gd | Gd2Se3 + Ag2Se -> 2 AgGdSe2 | 3 |
| Tb | Tb2Se3 + Ag2Se -> 2 AgTbSe2 | 2 |
| Dy | Dy2Se3 + Ag2Se -> 2 AgDySe2 | -2 |
| Ho | Ho2Se3 + Ag2Se -> 2 AgHoSe2 | -3 |
| Er | Er2Se3 + Ag2Se -> 2 AgErSe2 | -3 |
| Tm | Tm2Se3 + Ag2Se -> 2 AgTmSe2 | -2 |
| Yb | Yb2Se3 + Ag2Se -> 2 AgYbSe2 | -2 |
| Lu | Lu2Se3 + Ag2Se -> 2 AgLuSe2 | -1 |

Ternary sulfides from Ag2S and sulfides of the lanthanides (±7 kcal/mol)

element: La, Ce, Pr, Nd, Sm, Gd, Tb, Dy
reaction: 5 La2S3 + Ag2S → 2 AgLa5S8, 5 Ce2S3 + Ag2S → 2 AgCe5S8, 5 Pr2S3 + Ag2S → 2 AgPr5S8, 5 Nd2S3 + Ag2S → 2 AgNd5S8, 5 Sm2S3 + Ag2S → 2 AgSm5S8, 5 Gd2S3 + Ag2S → 2 AgGd5S8, 5 Tb2S3 + Ag2S → 2 AgTb5S8, 5 Dy2S3 + Ag2S → 2 AgDy5S8
reaction energy per formula unit formed (kcal/mol): 3, 3, 3, 3, 3, 5, 5, 7
change in volume (%): -4.0, -3.9, -3.9, -4.0, -4.0, -3.9, -3.8, -3.7

Ternary fluorides from BF3 and fluorides of the alkali metals (±4 kJ/mol)

| element | reaction | reaction energy per formula unit formed (kJ/mol) | change in volume (%) |
| --- | --- | --- | --- |
| Li | LiF + BF3 = LiBF4 | −71 | 2.9 |
| Na | NaF + BF3 = NaBF4 | −115 | −11.7 |
| K | KF + BF3 = KBF4 | −163 | −13.5 |
| Rb | RbF + BF3 = RbBF4 | −175 | −9.6 |
| Cs | CsF + BF3 = CsBF4 | −182 | −3.8 |